Relaxed crystal structure (computed, machine-learned potential, ±0.05 eV per atom)

### Sr2Pd4Al5
Space group Pnma (No. 62), 44 atoms in the conventional cell
Cell: a = 18.071 Å, b = 4.300 Å, c = 10.993 Å
Sr ×4 at 0.8058 0.2500 0.1654
Sr ×4 at 0.5078 0.2500 0.7390
Al ×4 at 0.8266 0.2500 0.8590
Al ×4 at 0.5466 0.2500 0.0434
Al ×4 at 0.6772 0.2500 0.9255
Al ×4 at 0.6010 0.2500 0.4546
Al ×4 at 0.8378 0.2500 0.6087
Pd ×4 at 0.7444 0.2500 0.4345
Pd ×4 at 0.9091 0.2500 0.4185
Pd ×4 at 0.6360 0.2500 0.2258
Pd ×4 at 0.9521 0.2500 0.0173
Volume 213.5 Å³ per formula unit, formation energy -8.26 eV per formula unit